## Polymorphs of NaMgFeS3O12 (calculated, ±3 kcal/mol)

1) R3c, 226.1 Å³ per formula unit, relative energy 0.7 kcal/mol
   Na: 6 O at 2.41 Å
   Mg: 6 O at 1.99–2.05 Å
   Fe: 6 O at 1.97–2.03 Å
   S: 4 O at 1.44–1.48 Å
   O: 1 S at 1.44–1.48 Å, 0 to 1 Fe at 1.97–2.03 Å, 0 to 1 Na at 2.41 Å, 0 to 1 Mg at 1.99–2.05 Å
2) R-3, 226.1 Å³ per formula unit, relative energy 0.0 kcal/mol
   Na: 6 O at 2.41–2.43 Å
   Mg: 6 O at 2.02–2.07 Å
   Fe: 6 O at 1.95–2.02 Å
   S: 4 O at 1.45–1.48 Å
   O: 1 S at 1.45–1.48 Å, 0 to 1 Fe at 1.95–2.02 Å, 0 to 1 Mg at 2.02–2.07 Å, 0 to 1 Na at 2.41–2.43 Å


## Polymorphs of NaMgFeSe2O8 (±2 kcal/mol)

A) P1, 183.3 Å³ per formula unit, relative energy 8.2 kcal/mol
   Na: 5 O at 2.23–2.66 Å
   Mg: 5 O at 1.95–2.03 Å
   Fe: 5 O at 1.74–2.28 Å
   Se: 3 to 4 O at 1.63–1.71 Å
   O: 0 to 1 Se at 1.63–1.71 Å, 0 to 1 Mg at 1.95–2.03 Å, 0 to 1 Na at 2.23–2.66 Å, 0 to 1 Fe at 1.74–2.28 Å

B) P1, 192.5 Å³ per formula unit, relative energy 0.0 kcal/mol
   Na: 5 O at 2.30–2.75 Å
   Mg: 4 O at 1.90–1.98 Å
   Fe: 5 O at 1.77–2.15 Å
   Se: 3 to 4 O at 1.61–1.72 Å
   O: 0 to 1 Fe at 1.77–2.15 Å, 0 to 1 Mg at 1.90–1.98 Å, 0 to 1 Na at 2.30–2.75 Å, 0 to 1 Se at 1.61–1.72 Å

C) P1, 173.1 Å³ per formula unit, relative energy 9.8 kcal/mol
   Na: 6 O at 2.18–2.82 Å
   Mg: 6 O at 1.95–2.52 Å
   Fe: 5 O at 1.75–2.16 Å
   Se: 3 to 4 O at 1.61–1.73 Å
   O: 0 to 1 Se at 1.61–1.73 Å, 0 to 1 Fe at 1.75–2.16 Å, 0 to 1 Na at 2.18–2.82 Å, 0 to 1 Mg at 1.95–2.52 Å